Reactions of Tl2O3 with oxides of the 3d metals (computed, ±0.08 eV)

| element | reaction | energy per formula unit of product (eV) |
| --- | --- | --- |
| Sc | Sc2O3 + Tl2O3 ⟶ 2 TlScO3 | 0.22 |
| Cr | Cr2O3 + Tl2O3 ⟶ 2 TlCrO3 | -0.02 |
| Fe | Fe2O3 + Tl2O3 ⟶ 2 TlFeO3 | 0.12 |

---

Reactions of Tl2O3 with oxides of the alkaline earth metals (±11 kJ/mol)

{"element": "Ca", "reaction": "CaO + Tl2O3 ⟶ Tl2CaO4", "reaction energy per formula unit formed (kJ/mol)": "-16", "change in volume (%)": "-4.9"}
{"element": "Sr", "reaction": "SrO + Tl2O3 ⟶ Tl2SrO4", "reaction energy per formula unit formed (kJ/mol)": "-59", "change in volume (%)": "-6.9"}
{"element": "Ba", "reaction": "BaO + Tl2O3 ⟶ Tl2BaO4", "reaction energy per formula unit formed (kJ/mol)": "-71", "change in volume (%)": "-7.7"}

---

Reactions of TlF with fluorides of the 3d metals (±1.2 kcal/mol)

| element | reaction | reaction energy per formula unit formed (kcal/mol) | change in volume (%) |
| --- | --- | --- | --- |
| Co | CoF2 + 2 TlF = Tl2CoF4 | -5 | -1.6 |
| Ni | NiF2 + 2 TlF = Tl2NiF4 | -5 | -2.4 |
| Cu | CuF2 + 2 TlF = Tl2CuF4 | -5 | -1.0 |

---

Reactions of TlF with fluorides of the 3d metals (±4 kJ/mol)

element,reaction,energy per formula unit of product (kJ/mol)
Mn,MnF2 + TlF -> TlMnF3,-24
Fe,FeF2 + TlF -> TlFeF3,-19
Co,CoF2 + TlF -> TlCoF3,-18
Ni,NiF2 + TlF -> TlNiF3,-14
Cu,CuF2 + TlF -> TlCuF3,-6
Zn,ZnF2 + TlF -> TlZnF3,-19

---

Reactions of TlF with fluorides of group 12 (±0.8 kcal/mol)

| element | reaction | reaction energy per formula unit formed (kcal/mol) |
| --- | --- | --- |
| Zn | ZnF2 + TlF = TlZnF3 | -5 |
| Cd | CdF2 + TlF = TlCdF3 | -2 |
| Hg | HgF2 + TlF = TlHgF3 | -2 |

---

Reactions of TlF with fluorides of the 3d metals (±0.07 eV)

element,reaction,reaction energy per formula unit formed (eV)
Sc,ScF3 + 3 TlF → Tl3ScF6,-0.20
Cr,CrF3 + 3 TlF → Tl3CrF6,-0.45
Fe,FeF3 + 3 TlF → Tl3FeF6,-0.29